# Lowest-energy products of mixtures of solids, 0 K (calculated, from a machine-learned potential)

FeCl3 + Ho ⟶ Fe + HoCl3   -558 ± 10 kJ/mol
Dy2Te3 + Cr: no products of lower energy found
4 ZrCl4 + 3 Pa ⟶ 3 PaCl4 + 4 ZrCl   -419 ± 40 kJ/mol
TmBr3 + BBr3: no products of lower energy found
3 TlF + Ho ⟶ 3 Tl + HoF3   -725 ± 13 kJ/mol
Yb2S3 + P2S5: no products of lower energy found


# Crystal structure (±0.7 kcal/mol per atom)

### MgFe2Cl2O2
Space group Pmm2 (No. 25), 7 atoms in the conventional cell
Cell: a = 3.650 Å, b = 3.684 Å, c = 8.848 Å
Mg ×1 at 0.5000 0.0000 0.7797; neighbours 2 O at 2.05 Å, 2 Cl at 2.31 Å
Fe ×1 at 0.5000 0.0000 0.1613; neighbours 2 O at 2.04 Å, 2 Cl at 2.31 Å
Fe ×1 at 0.0000 0.5000 0.9726; neighbours 4 O at 1.99 Å
Cl ×1 at 0.0000 0.0000 0.3217; neighbours 2 Fe at 2.31 Å
Cl ×1 at 0.5000 0.5000 0.6221; neighbours 2 Mg at 2.31 Å
O ×1 at 0.0000 0.0000 0.8859; neighbours 2 Fe at 2.00 Å, 2 Mg at 2.05 Å
O ×1 at 0.5000 0.5000 0.0613; neighbours 4 Fe at 1.99–2.04 Å
Volume 119.0 Å³ per formula unit, formation energy -265 kcal/mol


# Lowest-energy products of mixtures of solids, 0 K

FeCl3 + LaCl3: no products of lower energy found
CoBr2 + RbBr = RbCoBr3   -3 ± 0.8 kcal/mol
DyI3 + BiI3: no products of lower energy found
ThBr4 + AcBr3: no products of lower energy found
CaS + Ga2S3 = CaGa2S4   -6 ± 4 kcal/mol
3 SnF4 + 4 Fe = Sn + 4 FeF2 + 2 SnF2   -116 ± 9 kcal/mol


# Chlorides of Fe (±3 kJ/mol per atom of the compound)

- FeCl2: Cl per Fe 2.00, formation energy per Fe -345 kJ/mol, formation energy per Cl -173 kJ/mol
- FeCl3: Cl per Fe 3.00, formation energy per Fe -409 kJ/mol, formation energy per Cl -136 kJ/mol


# Crystal structure (±0.03 eV per atom)

### LiFe2Cl2O2
Space group Pmm2 (No. 25), 7 atoms in the conventional cell
Cell: a = 3.418 Å, b = 3.827 Å, c = 8.261 Å
Li ×1; neighbours 4 Cl at 2.32 Å
Fe ×1; neighbours 4 O at 1.92–2.03 Å, 2 Cl at 2.59 Å
Fe ×1; neighbours 4 O at 1.97–2.20 Å, 2 Cl at 2.54 Å
Cl ×1; neighbours 2 Li at 2.32 Å, 2 Fe at 2.59 Å
Cl ×1; neighbours 2 Li at 2.32 Å, 2 Fe at 2.54 Å
O ×1; neighbours 4 Fe at 1.97–2.03 Å
O ×1; neighbours 4 Fe at 1.92–2.20 Å
Volume 108.1 Å³ per formula unit, formation energy −11.12 eV per formula unit


# Crystal structure (±1.2 kcal/mol per atom)

FeH8Cl2O4
Space group P2_1/c (No. 14), 30 atoms in the conventional cell
Cell: a = 5.872 Å, b = 7.025 Å, c = 8.423 Å, β = 111.04 °
Fe ×2 at 0.0000 0.5000 0.5000; neighbours 4 O at 2.08–2.10 Å, 2 Cl at 2.51 Å
H ×4 at 0.1028 0.4258 0.2064; neighbours 1 O at 0.97 Å
H ×4 at 0.1095 0.0719 0.3458; neighbours 1 O at 0.97 Å
H ×4 at 0.3730 0.7222 0.5013; neighbours 1 O at 0.97 Å
H ×4 at 0.3732 0.7212 0.6834; neighbours 1 O at 0.97 Å
Cl ×4 at 0.6844 0.7592 0.4215; neighbours 1 Fe at 2.51 Å
O ×4 at 0.9975 0.4989 0.2499; neighbours 2 H at 0.97 Å, 1 Fe at 2.10 Å
O ×4 at 0.2646 0.7121 0.5652; neighbours 2 H at 0.97 Å, 1 Fe at 2.08 Å
Volume 162.1 Å³ per formula unit, formation energy -399 kcal/mol


# Crystal structures (±0.05 eV per atom)

### FeH2Cl5O3
Space group P2_1/c (No. 14), 44 atoms in the conventional cell
Cell: a = 7.372 Å, b = 15.426 Å, c = 9.097 Å, β = 122.14 °
Fe ×4 at 0.6758 0.0523 0.3865; neighbours 1 O at 1.86 Å, 4 Cl at 2.19–2.86 Å
H ×4 at 0.9868 0.3042 0.9173; neighbours 1 O at 1.01 Å
H ×4 at 0.5669 0.6790 0.0127; neighbours 1 O at 1.00 Å
Cl ×4 at 0.8525 0.1030 0.6518; neighbours 1 Fe at 2.19 Å
Cl ×4 at 0.2158 0.2198 0.9253; neighbours 2 O at 1.59 Å
Cl ×4 at 0.3426 0.1005 0.2680; neighbours 1 Fe at 2.22 Å
Cl ×4 at 0.1791 0.8953 0.7570; neighbours 1 Fe at 2.23 Å
Cl ×4 at 0.5142 0.9025 0.1685; neighbours 1 O at 1.68 Å, 1 Fe at 2.86 Å
O ×4 at 0.6740 0.9316 0.3779; neighbours 1 Cl at 1.68 Å, 1 Fe at 1.86 Å
O ×4 at 0.0642 0.2481 0.4896; neighbours 1 H at 1.01 Å, 1 Cl at 1.59 Å
O ×4 at 0.5582 0.7653 0.4538; neighbours 1 H at 1.00 Å, 1 Cl at 1.59 Å
Volume 219.0 Å³ per formula unit, formation energy -6.01 eV per formula unit

### Li4Ni3Mn3Te2O16
Space group Cm (No. 8), 56 atoms in the conventional cell
Cell: a = 10.117 Å, b = 5.837 Å, c = 9.522 Å, β = 91.31 °
Li ×2 at 0.8385 0.5000 0.0935; neighbours 4 O at 1.89–1.99 Å
Li ×2 at 0.5003 0.5000 0.0174; neighbours 4 O at 1.76–2.03 Å
Li ×2 at 0.9994 0.0000 0.5124; neighbours 4 O at 1.81–2.03 Å
Li ×2 at 0.6712 0.0000 0.5866; neighbours 4 O at 1.88–1.96 Å
Mn ×4 at 0.9174 0.2549 0.7884; neighbours 6 O at 1.86–2.18 Å
Mn ×2 at 0.8254 0.0000 0.2864; neighbours 6 O at 1.82–2.00 Å
Ni ×2 at 0.6734 0.5000 0.7862; neighbours 6 O at 1.98–2.11 Å
Ni ×4 at 0.5824 0.7553 0.2888; neighbours 6 O at 1.95–2.13 Å
Te ×2 at 0.8293 0.5000 0.5133; neighbours 6 O at 1.89–1.96 Å
Te ×2 at 0.6639 0.0000 0.0182; neighbours 6 O at 1.91–1.98 Å
O ×4 at 0.9052 0.2517 0.4032; neighbours 1 Te at 1.96 Å, 1 Mn at 2.00 Å, 1 Li at 2.03 Å, 1 Ni at 2.12 Å
O ×2 at 0.9854 0.5000 0.6338; neighbours 1 Te at 1.93 Å, 1 Li at 1.94 Å, 2 Mn at 2.18 Å
O ×2 at 0.8472 0.5000 0.8877; neighbours 2 Mn at 1.86 Å, 1 Li at 1.96 Å, 1 Ni at 1.99 Å
O ×2 at 0.9921 0.0000 0.7024; neighbours 1 Li at 1.81 Å, 2 Mn at 1.87 Å, 1 Ni at 1.98 Å
O ×2 at 0.9868 0.0000 0.2015; neighbours 1 Li at 1.76 Å, 1 Mn at 1.84 Å, 2 Ni at 1.95 Å
O ×4 at 0.7640 0.2770 0.6492; neighbours 1 Li at 1.96 Å, 1 Te at 1.96 Å, 1 Mn at 2.02 Å, 1 Ni at 2.07 Å
O ×2 at 0.8227 0.0000 0.9136; neighbours 1 Te at 1.91 Å, 1 Li at 2.03 Å, 2 Mn at 2.15 Å
O ×2 at 0.6651 0.5000 0.4151; neighbours 1 Te at 1.89 Å, 1 Li at 1.93 Å, 2 Ni at 2.08 Å
O ×4 at 0.7465 0.7837 0.1544; neighbours 1 Mn at 1.94 Å, 1 Te at 1.98 Å, 1 Li at 1.99 Å, 1 Ni at 2.13 Å
O ×2 at 0.6766 0.0000 0.3897; neighbours 1 Mn at 1.82 Å, 1 Li at 1.88 Å, 2 Ni at 1.96 Å
O ×4 at 0.5858 0.7536 0.9111; neighbours 1 Te at 1.92 Å, 1 Li at 2.00 Å, 1 Mn at 2.04 Å, 1 Ni at 2.11 Å
O ×2 at 0.5200 0.0000 0.1442; neighbours 1 Li at 1.89 Å, 1 Te at 1.91 Å, 2 Ni at 2.07 Å
Volume 281.1 Å³ per formula unit, formation energy -48.75 eV per formula unit

### MgNCl3O6
Space group P1 (No. 1), 22 atoms in the conventional cell
Cell: a = 5.324 Å, b = 5.343 Å, c = 12.626 Å, α = 79.01 °, β = 88.88 °, γ = 83.30 °
Mg ×1 at 0.9260 0.5058 0.1945; neighbours 4 O at 1.91–2.07 Å, 1 Cl at 2.91 Å
Mg ×1 at 0.9826 0.4097 0.7026; neighbours 5 O at 1.96–2.21 Å
N ×1 at 0.6745 0.8518 0.0278; neighbours 2 Cl at 1.58–1.90 Å
N ×1 at 0.5485 0.9842 0.5300; neighbours 1 Cl at 1.47 Å
Cl ×1 at 0.6658 0.5913 0.9877; neighbours 1 N at 1.58 Å, 1 O at 1.61 Å, 1 Mg at 2.91 Å
Cl ×1 at 0.3372 0.5310 0.4696; neighbours 2 O at 1.47–1.48 Å
Cl ×1 at 0.0150 0.9205 0.0011; neighbours 2 O at 1.46–1.52 Å, 1 N at 1.90 Å
Cl ×1 at 0.8092 0.9743 0.5683; neighbours 1 N at 1.47 Å, 2 O at 1.52–1.54 Å
Cl ×1 at 0.4538 0.0612 0.2383; neighbours 2 O at 1.46–1.50 Å
Cl ×1 at 0.5079 0.1270 0.7864; neighbours 2 O at 1.56 Å
O ×1 at 0.7906 0.3577 0.0774; neighbours 1 Cl at 1.61 Å, 1 Mg at 1.99 Å
O ×1 at 0.1137 0.8047 0.1144; neighbours 1 Cl at 1.52 Å, 1 Mg at 2.07 Å
O ×1 at 0.2519 0.2734 0.2499; neighbours 1 Cl at 1.50 Å, 1 Mg at 2.06 Å
O ×1 at 0.6988 0.5947 0.3044; neighbours 1 Mg at 1.91 Å
O ×1 at 0.6981 0.0997 0.2800; neighbours 1 Cl at 1.46 Å
O ×1 at 0.1627 0.7329 0.4049; neighbours 1 Cl at 1.47 Å
O ×1 at 0.8944 0.2260 0.5854; neighbours 1 Cl at 1.52 Å, 1 Mg at 2.02 Å
O ×1 at 0.2928 0.4965 0.5877; neighbours 1 Cl at 1.48 Å, 1 Mg at 2.21 Å
O ×1 at 0.8777 0.7936 0.6769; neighbours 1 Cl at 1.54 Å, 1 Mg at 2.03 Å
O ×1 at 0.2531 0.2825 0.8096; neighbours 1 Cl at 1.56 Å, 1 Mg at 1.96 Å
O ×1 at 0.7283 0.2775 0.8106; neighbours 1 Cl at 1.56 Å, 1 Mg at 1.99 Å
O ×1 at 0.1080 0.7581 0.9248; neighbours 1 Cl at 1.46 Å
Volume 175.1 Å³ per formula unit, formation energy 0.86 eV per formula unit

### PdN
Space group Cmc2_1 (No. 36), 8 atoms in the conventional cell
Cell: a = 2.925 Å, b = 7.057 Å, c = 4.481 Å
Pd ×4 at 0.5000 0.3947 0.7810; neighbours 5 N at 2.02–2.57 Å
N ×4 at 0.5000 0.3224 0.2190; neighbours 5 Pd at 2.02–2.57 Å
Volume 23.1 Å³ per formula unit, formation energy 2.50 eV per formula unit

### K2Na2MoW3O12
Space group Pmm2 (No. 25), 20 atoms in the conventional cell
Cell: a = 3.885 Å, b = 7.785 Å, c = 7.781 Å
K ×2 at 0.0000 0.7521 0.7474; neighbours 12 O at 2.74–2.79 Å
Na ×2 at 0.0000 0.7566 0.2560; neighbours 12 O at 2.66–2.80 Å
Mo ×1 at 0.5000 0.0000 0.4976; neighbours 6 O at 1.94–2.01 Å
W ×1 at 0.5000 0.5000 0.0016; neighbours 6 O at 1.91–1.95 Å
W ×1 at 0.5000 0.5000 0.4966; neighbours 6 O at 1.91–1.98 Å
W ×1 at 0.5000 0.0000 0.0020; neighbours 6 O at 1.89–1.96 Å
O ×1 at 0.0000 0.5000 0.0032; neighbours 2 W at 1.94 Å, 2 K at 2.79 Å, 2 Na at 2.80 Å
O ×1 at 0.0000 0.5000 0.4947; neighbours 2 W at 1.94 Å, 2 Na at 2.73 Å, 2 K at 2.78 Å
O ×1 at 0.0000 0.0000 0.0048; neighbours 2 W at 1.94 Å, 2 Na at 2.72 Å, 2 K at 2.78 Å
O ×1 at 0.0000 0.0000 0.4951; neighbours 2 Mo at 1.94 Å, 2 Na at 2.66 Å, 2 K at 2.75 Å
O ×2 at 0.5000 0.7484 0.0041; neighbours 2 W at 1.93–1.96 Å, 2 Na at 2.76 Å, 2 K at 2.79 Å
O ×2 at 0.5000 0.7448 0.4947; neighbours 1 W at 1.91 Å, 1 Mo at 1.99 Å, 2 Na at 2.69 Å, 2 K at 2.76 Å
O ×1 at 0.5000 0.5000 0.7509; neighbours 2 W at 1.95–1.98 Å, 4 K at 2.76 Å
O ×1 at 0.5000 0.5000 0.2476; neighbours 2 W at 1.91–1.94 Å, 4 Na at 2.79 Å
O ×1 at 0.5000 0.0000 0.7558; neighbours 1 W at 1.92 Å, 1 Mo at 2.01 Å, 4 K at 2.74 Å
O ×1 at 0.5000 0.0000 0.2454; neighbours 1 W at 1.89 Å, 1 Mo at 1.96 Å, 4 Na at 2.71 Å
Volume 235.4 Å³ per formula unit, formation energy -44.88 eV per formula unit

### KZnSb
Space group P-6m2 (No. 187), 3 atoms in the conventional cell
Cell: a = 4.493 Å, c = 5.276 Å
K ×1 at 0.6667 0.3333 0.0000; neighbours 6 Sb at 3.70 Å, 6 Zn at 3.70 Å, 6 K at 4.49 Å
Zn ×1 at 0.0000 0.0000 0.5000; neighbours 3 Sb at 2.59 Å, 6 K at 3.70 Å
Sb ×1 at 0.3333 0.6667 0.5000; neighbours 3 Zn at 2.59 Å, 6 K at 3.70 Å
Volume 92.2 Å³ per formula unit, formation energy -1.42 eV per formula unit


# Lowest-energy products of mixtures of solids, 0 K

HCl + CuCl2: no products of lower energy found
NbBr5 + HfBr4: no products of lower energy found


2 HCl + Zn = H2 + ZnCl2
Formation energies (eV): HCl -1.24; Zn 0.00; H2 0.00; ZnCl2 -4.35.
ΔE = 1×(0.00) + 1×(-4.35) − 2×(-1.24) − 1×(0.00) = -1.87 ± 0.3 eV

EuO + Sr: no products of lower energy found

Li2S + Os: no products of lower energy found

Tl2S + Pm2S3: no products of lower energy found

ScN + AcN: no products of lower energy found

AlCl3 + NiCl2: no products of lower energy found

VCl5 + YbCl3: no products of lower energy found

5 Sb2O3 + 9 Gd2O3 = 4 Sb + 6 Gd3SbO7
Formation energies (eV): Sb2O3 -7.41; Gd2O3 -19.06; Sb 0.00; Gd3SbO7 -35.89.
ΔE = 4×(0.00) + 6×(-35.89) − 5×(-7.41) − 9×(-19.06) = -6.75 ± 0.8 eV

MoTe2 + CdTe: no products of lower energy found

YbF3 + Pt: no products of lower energy found


# Crystal structures (±1.2 kcal/mol per atom)

### HCl
Space group Cm (No. 8), 4 atoms in the conventional cell
Cell: a = 5.209 Å, b = 5.433 Å, c = 3.787 Å, β = 133.28 °
H ×2 at 0.3710 0.5000 0.9975; neighbours 1 Cl at 1.28 Å
Cl ×2 at 0.1275 0.5000 0.0025; neighbours 1 H at 1.28 Å
Volume 39.0 Å³ per formula unit, formation energy -28 kcal/mol

### K2HgHCl4
Space group Pbam (No. 55), 16 atoms in the conventional cell
Cell: a = 7.665 Å, b = 11.599 Å, c = 4.425 Å
K ×4 at 0.0912 0.3197 0.0000; neighbours 7 Cl at 3.12–3.19 Å
Hg ×2 at 0.0000 0.0000 0.5000; neighbours 6 Cl at 2.42–2.90 Å
H ×2 at 0.0000 0.5000 0.5000
Cl ×4 at 0.2265 0.0599 0.0000; neighbours 2 Hg at 2.90 Å, 3 K at 3.12–3.19 Å
Cl ×4 at 0.3780 0.3078 0.5000; neighbours 1 Hg at 2.42 Å, 4 K at 3.12 Å
Volume 196.7 Å³ per formula unit, formation energy -212 kcal/mol

### Hg3PtH6N2Cl8
Space group C2/c (No. 15), 80 atoms in the conventional cell
Cell: a = 18.390 Å, b = 6.516 Å, c = 12.379 Å, β = 98.46 °
Hg ×4 at 0.0000 0.0000 0.5000; neighbours 4 Cl at 2.31–3.00 Å
Hg ×8 at 0.2001 0.0128 0.4200; neighbours 6 Cl at 2.30–3.24 Å
H ×8 at 0.1209 0.3861 0.7040; neighbours 1 N at 1.02 Å
H ×8 at 0.0910 0.5371 0.7950; neighbours 1 N at 1.02 Å
H ×8 at 0.0547 0.5515 0.6658; neighbours 1 N at 1.02 Å
Pt ×4 at 0.5000 0.7321 0.7500; neighbours 2 N at 2.04 Å, 2 Cl at 2.30 Å
N ×8 at 0.0752 0.4523 0.7264; neighbours 3 H at 1.02 Å, 1 Pt at 2.04 Å
Cl ×8 at 0.4366 0.2057 0.5324; neighbours 2 Hg at 2.31–3.24 Å
Cl ×8 at 0.1498 0.7316 0.4941; neighbours 2 Hg at 2.30–3.23 Å
Cl ×8 at 0.2559 0.2845 0.3463; neighbours 2 Hg at 2.30–3.17 Å
Cl ×8 at 0.0858 0.9857 0.7254; neighbours 1 Pt at 2.30 Å, 2 Hg at 2.96–3.00 Å
Volume 366.8 Å³ per formula unit, formation energy -297 kcal/mol

### NaHgH2Cl3
Space group P1 (No. 1), 28 atoms in the conventional cell
Cell: a = 4.056 Å, b = 7.660 Å, c = 17.689 Å, α = 89.96 °, β = 89.87 °, γ = 90.00 °
Na ×1 at 0.2817 0.6301 0.6485; neighbours 2 H at 2.34–2.36 Å, 6 Cl at 2.81–3.22 Å
Na ×1 at 0.7837 0.3755 0.3521; neighbours 6 Cl at 2.85–3.04 Å
Na ×1 at 0.7833 0.8703 0.1488; neighbours 2 H at 2.34–2.37 Å, 6 Cl at 2.81–3.23 Å
Na ×1 at 0.2831 0.1245 0.8522; neighbours 6 Cl at 2.85–3.05 Å
Hg ×1 at 0.2817 0.1444 0.5847; neighbours 6 Cl at 2.38–3.23 Å
Hg ×1 at 0.7793 0.8657 0.4059; neighbours 4 Cl at 2.37–2.77 Å
Hg ×1 at 0.7826 0.3559 0.0846; neighbours 6 Cl at 2.38–3.23 Å
Hg ×1 at 0.2787 0.6340 0.9057; neighbours 4 Cl at 2.36–2.77 Å
H ×1 at 0.8856 0.9704 0.0258; neighbours 1 H at 0.74 Å, 1 Na at 2.34 Å
H ×1 at 0.7129 0.9417 0.0196; neighbours 1 H at 0.74 Å, 1 Na at 2.37 Å
H ×1 at 0.3834 0.5316 0.5253; neighbours 1 H at 0.74 Å, 1 Na at 2.34 Å
H ×1 at 0.2075 0.5555 0.5200; neighbours 1 H at 0.74 Å, 1 Na at 2.36 Å
H ×1 at 0.2845 0.2926 0.2710
H ×1 at 0.7821 0.7183 0.7231
H ×1 at 0.7836 0.2076 0.7710
H ×1 at 0.2837 0.7818 0.2233
Cl ×1 at 0.2858 0.1326 0.1227; neighbours 2 Hg at 2.73–2.75 Å, 2 Na at 2.88 Å
Cl ×1 at 0.7822 0.8601 0.8657; neighbours 2 Hg at 2.75–2.77 Å, 2 Na at 2.87 Å
Cl ×1 at 0.7843 0.3676 0.6227; neighbours 2 Hg at 2.73–2.75 Å, 2 Na at 2.89 Å
Cl ×1 at 0.2828 0.6401 0.3657; neighbours 2 Hg at 2.75–2.77 Å, 2 Na at 2.88 Å
Cl ×1 at 0.2854 0.1874 0.4505; neighbours 1 Hg at 2.40 Å, 2 Na at 3.03 Å
Cl ×1 at 0.7879 0.8354 0.5396; neighbours 3 Hg at 2.38–3.23 Å, 2 Na at 3.20–3.22 Å
Cl ×1 at 0.7862 0.3124 0.9504; neighbours 1 Hg at 2.40 Å, 2 Na at 3.02–3.05 Å
Cl ×1 at 0.2898 0.6642 0.0394; neighbours 3 Hg at 2.38–3.23 Å, 2 Na at 3.20–3.23 Å
Cl ×1 at 0.2832 0.4701 0.7925; neighbours 1 Hg at 2.36 Å, 2 Na at 2.83–2.85 Å
Cl ×1 at 0.7863 0.5210 0.1982; neighbours 1 Hg at 2.38 Å, 2 Na at 2.81–2.94 Å
Cl ×1 at 0.7841 0.0301 0.2926; neighbours 1 Hg at 2.37 Å, 2 Na at 2.82–2.85 Å
Cl ×1 at 0.2846 0.9791 0.6983; neighbours 1 Hg at 2.38 Å, 2 Na at 2.81–2.94 Å
Volume 137.4 Å³ per formula unit, formation energy -90 kcal/mol